# Crystal structure (calculated, from a machine-learned potential, ±0.05 eV/atom)

Sc36Co13In5
Space group C2/m (No. 12), 108 atoms in the conventional cell
Cell: a = 12.785 Å, b = 8.835 Å, c = 19.834 Å, β = 105.26 °
Sc ×4 at 0.3984 0.5000 0.8393; neighbours 2 Co at 2.58–2.80 Å, 2 In at 2.90–3.11 Å, 9 Sc at 3.13–3.82 Å
Sc ×4 at 0.0616 0.5000 0.1742; neighbours 2 Co at 2.59–2.84 Å, 2 In at 2.92–3.10 Å, 9 Sc at 3.12–3.80 Å
Sc ×4 at 0.2168 0.0000 0.5091; neighbours 3 Co at 2.58–3.03 Å, 1 In at 3.08 Å, 10 Sc at 3.17–4.17 Å
Sc ×4 at 0.7485 0.5000 0.0164; neighbours 2 Co at 2.58–2.85 Å, 2 In at 2.94–3.11 Å, 9 Sc at 3.12–3.82 Å
Sc ×4 at 0.4165 0.5000 0.3614; neighbours 3 Co at 2.58–3.07 Å, 1 In at 3.11 Å, 10 Sc at 3.20–4.17 Å
Sc ×4 at 0.5790 0.0000 0.6793; neighbours 2 Co at 2.61–2.77 Å, 2 In at 2.92–3.07 Å, 9 Sc at 3.11–3.80 Å
Sc ×8 at 0.3754 0.2058 0.9370; neighbours 3 Co at 2.56–2.77 Å, 10 Sc at 3.12–3.64 Å, 1 In at 3.13 Å
Sc ×8 at 0.0396 0.2035 0.2732; neighbours 3 Co at 2.56–2.77 Å, 10 Sc at 3.13–3.60 Å, 1 In at 3.14 Å
Sc ×8 at 0.7101 0.2024 0.6023; neighbours 3 Co at 2.55–2.76 Å, 10 Sc at 3.11–3.58 Å, 1 In at 3.16 Å
Sc ×8 at 0.8960 0.2158 0.1037; neighbours 3 Co at 2.75–2.98 Å, 2 In at 3.04–3.33 Å, 10 Sc at 3.20–3.81 Å
Sc ×8 at 0.5622 0.2255 0.4400; neighbours 4 Co at 2.77–2.93 Å, 10 Sc at 3.19–3.98 Å, 1 In at 3.40 Å
Sc ×8 at 0.2303 0.2136 0.7669; neighbours 3 Co at 2.77–2.95 Å, 2 In at 3.03–3.28 Å, 10 Sc at 3.22–3.77 Å
In ×2 at 0.0000 0.0000 0.0000; neighbours 12 Sc at 3.11–3.33 Å
In ×4 at 0.1654 0.5000 0.3341; neighbours 12 Sc at 3.07–3.40 Å
In ×4 at 0.6687 0.0000 0.8308; neighbours 8 Sc at 2.90–3.04 Å, 2 Co at 3.18–3.31 Å
Co ×4 at 0.5427 0.0000 0.9570; neighbours 1 Co at 2.25 Å, 8 Sc at 2.58–2.98 Å, 1 In at 3.31 Å
Co ×4 at 0.2100 0.0000 0.2903; neighbours 1 Co at 2.27 Å, 8 Sc at 2.58–2.95 Å, 1 In at 3.18 Å
Co ×4 at 0.3768 0.5000 0.6232; neighbours 2 Co at 2.27–3.24 Å, 8 Sc at 2.58–2.93 Å
Co ×2 at 0.5000 0.5000 0.5000; neighbours 8 Sc at 2.67–2.90 Å, 2 Co at 3.24 Å
Co ×4 at 0.2467 0.0000 0.8723; neighbours 1 Co at 2.20 Å, 8 Sc at 2.56–2.85 Å
Co ×4 at 0.4115 0.5000 0.2059; neighbours 1 Co at 2.20 Å, 8 Sc at 2.56–3.07 Å
Co ×4 at 0.0777 0.5000 0.5395; neighbours 1 Co at 2.18 Å, 8 Sc at 2.55–3.03 Å
Volume 1080.7 Å³ per formula unit, formation energy -0.334 eV/atom